Crystal structures of SrSc2O4 (calculated, machine-learned potential, ±1.1 kcal/mol)

a) Pnma, 86.4 Å³ per formula unit, energy above the lowest 0.0 kcal/mol; a = 9.659 Å, b = 3.175 Å, c = 11.264 Å
   Sr: 8 O at 2.51–2.69 Å
   Sc: 6 O at 2.08–2.16 Å
   O: 3 Sc at 2.08–2.16 Å, 2 Sr at 2.51–2.69 Å
b) C2/c, 92.7 Å³ per formula unit, energy above the lowest 6.6 kcal/mol; a = 9.658 Å, b = 5.688 Å, c = 20.260 Å, β = 90.4 °
   Sr: 9 to 12 O at 2.44–3.29 Å
   Sc: 6 O at 2.01–2.54 Å
   O: 2 to 4 Sc at 2.01–2.54 Å, 0 to 4 Sr at 2.44–3.29 Å
c) Fd-3m, 98.2 Å³ per formula unit, energy above the lowest 11.4 kcal/mol; a = 9.229 Å
   Sr: 4 O at 2.32 Å
   Sc: 6 O at 2.14 Å
   O: 3 Sc at 2.14 Å, 1 Sr at 2.32 Å
d) Cmcm, 87.2 Å³ per formula unit, energy above the lowest 5.9 kcal/mol; a = 3.169 Å, b = 10.416 Å, c = 10.560 Å
   Sr: 9 O at 2.42–3.38 Å
   Sc: 6 O at 2.03–2.25 Å
   O: 2 to 4 Sc at 2.03–2.25 Å, 2 to 3 Sr at 2.42–3.38 Å